Crystal structures (computed, machine-learned potential, ±3 kJ/mol per atom)

SiO2
Space group Cmce (No. 64), 336 atoms in the conventional cell
Cell: a = 8.362 Å, b = 24.522 Å, c = 29.007 Å
Si ×16; neighbours 4 O at 1.60 Å
Si ×16; neighbours 4 O at 1.60 Å
Si ×16; neighbours 4 O at 1.60 Å
Si ×16; neighbours 4 O at 1.60 Å
Si ×16; neighbours 4 O at 1.61 Å
Si ×16; neighbours 4 O at 1.60 Å
Si ×16; neighbours 4 O at 1.60 Å
O ×16; neighbours 2 Si at 1.61 Å
O ×16; neighbours 2 Si at 1.60 Å
O ×16; neighbours 2 Si at 1.61 Å
O ×16; neighbours 2 Si at 1.61 Å
O ×8; neighbours 2 Si at 1.61 Å
O ×8; neighbours 2 Si at 1.61 Å
O ×16; neighbours 2 Si at 1.60 Å
O ×8; neighbours 2 Si at 1.60 Å
O ×8; neighbours 2 Si at 1.60 Å
O ×16; neighbours 2 Si at 1.60 Å
O ×16; neighbours 2 Si at 1.60 Å
O ×8; neighbours 2 Si at 1.61 Å
O ×8; neighbours 2 Si at 1.61 Å
O ×8; neighbours 2 Si at 1.60 Å
O ×16; neighbours 2 Si at 1.60 Å
O ×8; neighbours 2 Si at 1.61 Å
O ×16; neighbours 2 Si at 1.60 Å
O ×8; neighbours 2 Si at 1.60 Å
O ×8; neighbours 2 Si at 1.61 Å
Volume 53.1 Å³ per formula unit, formation energy −915 kJ/mol

SiO2
Space group C2/c (No. 15), 192 atoms in the conventional cell
Cell: a = 17.654 Å, b = 17.731 Å, c = 14.413 Å, β = 114.42 °
Si ×8; neighbours 4 O at 1.60 Å
Si ×8; neighbours 4 O at 1.60 Å
Si ×8; neighbours 4 O at 1.60 Å
Si ×8; neighbours 4 O at 1.60 Å
Si ×8; neighbours 4 O at 1.60 Å
Si ×8; neighbours 4 O at 1.60 Å
Si ×8; neighbours 4 O at 1.60–1.61 Å
Si ×4; neighbours 4 O at 1.60 Å
Si ×4; neighbours 4 O at 1.60 Å
O ×8; neighbours 2 Si at 1.61 Å
O ×8; neighbours 2 Si at 1.60 Å
O ×8; neighbours 2 Si at 1.60 Å
O ×8; neighbours 2 Si at 1.60 Å
O ×8; neighbours 2 Si at 1.60 Å
O ×8; neighbours 2 Si at 1.61 Å
O ×8; neighbours 2 Si at 1.60 Å
O ×8; neighbours 2 Si at 1.61 Å
O ×8; neighbours 2 Si at 1.60 Å
O ×8; neighbours 2 Si at 1.60 Å
O ×8; neighbours 2 Si at 1.60 Å
O ×8; neighbours 2 Si at 1.61 Å
O ×8; neighbours 2 Si at 1.60 Å
O ×8; neighbours 2 Si at 1.61 Å
O ×8; neighbours 2 Si at 1.60 Å
O ×8; neighbours 2 Si at 1.60 Å
Volume 64.2 Å³ per formula unit, formation energy −912 kJ/mol

SiO2
Space group C2/c (No. 15), 192 atoms in the conventional cell
Cell: a = 4.994 Å, b = 33.875 Å, c = 21.171 Å, β = 90.99 °
Si ×8; neighbours 4 O at 1.60 Å
Si ×8; neighbours 4 O at 1.60 Å
Si ×8; neighbours 4 O at 1.60–1.61 Å
Si ×8; neighbours 4 O at 1.61 Å
Si ×8; neighbours 4 O at 1.60 Å
Si ×8; neighbours 4 O at 1.60 Å
Si ×8; neighbours 4 O at 1.60 Å
Si ×8; neighbours 4 O at 1.61 Å
O ×8; neighbours 2 Si at 1.60 Å
O ×8; neighbours 2 Si at 1.61 Å
O ×8; neighbours 2 Si at 1.61 Å
O ×8; neighbours 2 Si at 1.60 Å
O ×8; neighbours 2 Si at 1.61 Å
O ×8; neighbours 2 Si at 1.60 Å
O ×8; neighbours 2 Si at 1.61 Å
O ×4; neighbours 2 Si at 1.61 Å
O ×8; neighbours 2 Si at 1.61 Å
O ×8; neighbours 2 Si at 1.61 Å
O ×8; neighbours 2 Si at 1.60 Å
O ×8; neighbours 2 Si at 1.61 Å
O ×8; neighbours 2 Si at 1.60 Å
O ×4; neighbours 2 Si at 1.60 Å
O ×8; neighbours 2 Si at 1.60 Å
O ×8; neighbours 2 Si at 1.61 Å
O ×8; neighbours 2 Si at 1.61 Å
Volume 55.9 Å³ per formula unit, formation energy −914 kJ/mol

SiO2
Space group Ibam (No. 72), 192 atoms in the conventional cell
Cell: a = 14.647 Å, b = 27.444 Å, c = 8.313 Å
Si ×16; neighbours 4 O at 1.60 Å
Si ×16; neighbours 4 O at 1.60 Å
Si ×16; neighbours 4 O at 1.60 Å
Si ×16; neighbours 4 O at 1.60 Å
O ×8; neighbours 2 Si at 1.61 Å
O ×16; neighbours 2 Si at 1.60 Å
O ×16; neighbours 2 Si at 1.61 Å
O ×8; neighbours 2 Si at 1.61 Å
O ×16; neighbours 2 Si at 1.61 Å
O ×8; neighbours 2 Si at 1.60 Å
O ×8; neighbours 2 Si at 1.60 Å
O ×8; neighbours 2 Si at 1.61 Å
O ×16; neighbours 2 Si at 1.60 Å
O ×8; neighbours 2 Si at 1.61 Å
O ×8; neighbours 2 Si at 1.60 Å
O ×8; neighbours 2 Si at 1.60 Å
Volume 52.2 Å³ per formula unit, formation energy −915 kJ/mol